Relaxed crystal structures (computed, machine-learned potential, ±3 kJ/mol per atom)

### Ba7Nb4MoO20
Space group P3m1 (No. 156), 32 atoms in the conventional cell
Cell: a = 5.837 Å, c = 16.497 Å
Ba ×1 at 0.6667 0.3333 0.8233
Ba ×1 at 0.0000 0.0000 0.1771
Ba ×1 at 0.3333 0.6667 0.9935
Ba ×1 at 0.6667 0.3333 0.5734
Ba ×1 at 0.0000 0.0000 0.4270
Ba ×1 at 0.3333 0.6667 0.2884
Ba ×1 at 0.3333 0.6667 0.7247
Nb ×1 at 0.0000 0.0000 0.9041
Nb ×1 at 0.6667 0.3333 0.3496
Nb ×1 at 0.0000 0.0000 0.6513
Nb ×1 at 0.3333 0.6667 0.5020
Mo ×1 at 0.6667 0.3333 0.0960
O ×3 at 0.9976 0.4988 0.1305
O ×3 at 0.6568 0.8284 0.8677
O ×3 at 0.8279 0.1721 0.2944
O ×3 at 0.8380 0.1620 0.7040
O ×3 at 0.0076 0.5038 0.4305
O ×3 at 0.6604 0.8302 0.5675
O ×1 at 0.6667 0.3333 0.9890
O ×1 at 0.0000 0.0000 0.0165
Volume 486.8 Å³ per formula unit, formation energy -9628 kJ/mol

### CaN2O10
Space group P2_1/c (No. 14), 52 atoms in the conventional cell
Cell: a = 7.263 Å, b = 8.990 Å, c = 11.750 Å, β = 111.97 °
Ca ×4 at 0.1883 0.5994 0.1690
N ×4 at 0.1035 0.6327 0.8499
N ×4 at 0.5350 0.7762 0.2536
O ×4 at 0.0370 0.5463 0.7608
O ×4 at 0.0897 0.5917 0.9492
O ×4 at 0.1786 0.7536 0.8427
O ×4 at 0.3883 0.8198 0.1640
O ×4 at 0.6845 0.8560 0.3016
O ×4 at 0.5310 0.6487 0.2957
O ×4 at 0.8619 0.7541 0.5820
O ×4 at 0.4804 0.0205 0.4481
O ×4 at 0.7836 0.9692 0.0152
O ×4 at 0.8909 0.6413 0.5235
Volume 177.9 Å³ per formula unit, formation energy -791 kJ/mol